# Relaxed crystal structures (computed, from a machine-learned potential, ±1.2 kcal/mol per atom)

### Pb3ReN3
Space group P-1 (No. 2), 14 atoms in the conventional cell
Cell: a = 6.087 Å, b = 6.650 Å, c = 7.842 Å, α = 72.58 °, β = 88.85 °, γ = 83.85 °
Re ×2; neighbours 3 N at 1.73–1.84 Å
Pb ×2; neighbours 3 N at 2.49–3.06 Å
Pb ×2; neighbours 1 N at 2.30 Å
Pb ×2; neighbours 2 N at 2.28–2.31 Å
N ×2; neighbours 1 Re at 1.84 Å, 3 Pb at 2.30–3.06 Å
N ×2; neighbours 1 Re at 1.83 Å, 2 Pb at 2.28–2.49 Å
N ×2; neighbours 1 Re at 1.73 Å, 1 Pb at 2.63 Å
Volume 150.6 Å³ per formula unit, formation energy 95 kcal/mol

### Mg14CoSb
Space group Amm2 (No. 38), 32 atoms in the conventional cell
Cell: a = 10.095 Å, b = 6.300 Å, c = 10.810 Å
Mg ×2; neighbours 12 Mg at 3.11–3.19 Å
Mg ×2; neighbours 12 Mg at 3.09–3.25 Å
Mg ×4; neighbours 8 Mg at 3.02–3.15 Å, 2 Co at 3.02–3.23 Å, 2 Sb at 3.04–3.21 Å
Mg ×4; neighbours 12 Mg at 3.08–3.23 Å
Mg ×8; neighbours 1 Co at 2.96 Å, 1 Sb at 3.02 Å, 10 Mg at 3.03–3.27 Å
Mg ×4; neighbours 1 Co at 2.98 Å, 11 Mg at 3.02–3.21 Å
Mg ×4; neighbours 11 Mg at 3.08–3.16 Å, 1 Sb at 3.14 Å
Co ×2; neighbours 10 Mg at 2.96–3.23 Å, 2 Sb at 3.15 Å
Sb ×2; neighbours 10 Mg at 3.02–3.21 Å, 2 Co at 3.15 Å
Volume 343.7 Å³ per formula unit, formation energy 9 kcal/mol

### YTaP2SO12
Space group Cc (No. 9), 68 atoms in the conventional cell
Cell: a = 15.249 Å, b = 8.911 Å, c = 9.047 Å, β = 125.12 °
Y ×4; neighbours 6 O at 2.16–2.25 Å
Ta ×4; neighbours 6 O at 1.89–2.14 Å
P ×4; neighbours 4 O at 1.48–1.58 Å
P ×4; neighbours 4 O at 1.48–1.58 Å
S ×4; neighbours 4 O at 1.43–1.49 Å
O ×4; neighbours 1 P at 1.48 Å, 1 Y at 2.20 Å
O ×4; neighbours 1 S at 1.43 Å, 1 Y at 2.25 Å
O ×4; neighbours 1 P at 1.48 Å, 1 Y at 2.16 Å
O ×4; neighbours 1 P at 1.58 Å, 1 Ta at 1.92 Å
O ×4; neighbours 1 P at 1.58 Å, 1 Ta at 1.95 Å
O ×4; neighbours 1 S at 1.49 Å, 1 Ta at 2.14 Å
O ×4; neighbours 1 P at 1.49 Å, 1 Y at 2.20 Å
O ×4; neighbours 1 P at 1.49 Å, 1 Y at 2.16 Å
O ×4; neighbours 1 S at 1.45 Å, 1 Y at 2.25 Å
O ×4; neighbours 1 P at 1.57 Å, 1 Ta at 1.89 Å
O ×4; neighbours 1 S at 1.49 Å, 1 Ta at 2.06 Å
O ×4; neighbours 1 P at 1.57 Å, 1 Ta at 1.94 Å
Volume 251.4 Å³ per formula unit, formation energy -1048 kcal/mol

### NaBi3Br2O4
Space group Amm2 (No. 38), 20 atoms in the conventional cell
Cell: a = 5.510 Å, b = 5.517 Å, c = 12.445 Å
Na ×2; neighbours 4 O at 2.37 Å, 4 Br at 3.29–3.35 Å
Bi ×2; neighbours 4 O at 2.21 Å, 4 Br at 3.36–3.41 Å
Bi ×2; neighbours 4 O at 2.23 Å, 4 Br at 3.40–3.45 Å
Bi ×2; neighbours 4 O at 2.23 Å, 4 Br at 3.40–3.45 Å
Br ×2; neighbours 2 Na at 3.29 Å, 6 Bi at 3.36–3.45 Å
Br ×2; neighbours 2 Na at 3.35 Å, 6 Bi at 3.40 Å
O ×8; neighbours 3 Bi at 2.21–2.23 Å, 1 Na at 2.37 Å
Volume 189.2 Å³ per formula unit, formation energy -310 kcal/mol

### CeScPd6
Space group P4/mmm (No. 123), 8 atoms in the conventional cell
Cell: a = 4.028 Å, c = 7.998 Å
Ce ×1; neighbours 12 Pd at 2.85–2.88 Å, 2 Sc at 4.00 Å, 4 Ce at 4.03 Å
Sc ×1; neighbours 12 Pd at 2.79–2.85 Å, 2 Ce at 4.00 Å, 4 Sc at 4.03 Å
Pd ×1; neighbours 4 Ce at 2.85 Å, 8 Pd at 2.88 Å
Pd ×1; neighbours 8 Pd at 2.79 Å, 4 Sc at 2.85 Å
Pd ×4; neighbours 2 Sc at 2.79 Å, 8 Pd at 2.79–2.88 Å, 2 Ce at 2.88 Å
Volume 129.7 Å³ per formula unit, formation energy -168 kcal/mol
Same arrangement of atoms: CeYPd6, LaCePd6, CeYIn6, YUPd6

### SrP3NO12
Space group P-1 (No. 2), 68 atoms in the conventional cell
Cell: a = 6.626 Å, b = 10.429 Å, c = 14.954 Å, α = 87.24 °, β = 83.84 °, γ = 79.30 °
Sr ×2; neighbours 8 O at 2.48–3.08 Å
Sr ×2; neighbours 8 O at 2.45–3.37 Å
P ×2; neighbours 4 O at 1.45–1.67 Å
P ×2; neighbours 4 O at 1.47–1.64 Å
P ×2; neighbours 4 O at 1.45–1.62 Å
P ×2; neighbours 4 O at 1.46–1.58 Å
P ×2; neighbours 4 O at 1.45–1.61 Å
P ×2; neighbours 4 O at 1.46–1.61 Å
N ×2; neighbours 2 O at 1.49–1.52 Å
N ×2; neighbours 2 O at 1.39 Å
O ×2; neighbours 2 P at 1.56–1.67 Å
O ×2; neighbours 2 P at 1.58–1.63 Å
O ×2; neighbours 2 P at 1.56–1.66 Å
O ×2; neighbours 2 P at 1.59–1.64 Å
O ×2; neighbours 2 P at 1.59–1.62 Å
O ×2; neighbours 2 P at 1.58–1.61 Å
O ×2; neighbours 1 P at 1.47 Å, 1 Sr at 2.54 Å
O ×2; neighbours 1 P at 1.48 Å, 1 Sr at 2.45 Å
O ×2; neighbours 1 P at 1.45 Å, 1 Sr at 2.60 Å
O ×2; neighbours 1 P at 1.47 Å, 1 Sr at 2.54 Å
O ×2; neighbours 1 N at 1.39 Å, 1 P at 1.60 Å
O ×2; neighbours 1 N at 1.49 Å, 1 P at 1.55 Å, 1 Sr at 2.59 Å
O ×2; neighbours 1 N at 1.40 Å, 1 P at 1.61 Å, 1 Sr at 3.37 Å
O ×2; neighbours 1 N at 1.52 Å, 1 P at 1.54 Å
O ×2; neighbours 1 P at 1.45 Å, 1 Sr at 2.78 Å
O ×2; neighbours 1 P at 1.46 Å, 1 Sr at 2.46 Å
O ×2; neighbours 1 P at 1.45 Å, 1 Sr at 2.60 Å
O ×2; neighbours 1 P at 1.46 Å, 1 Sr at 2.63 Å
O ×2; neighbours 1 O at 1.21 Å
O ×2; neighbours 1 O at 1.21 Å
O ×2; neighbours 1 O at 1.21 Å, 1 Sr at 3.08 Å
O ×2; neighbours 1 O at 1.35 Å, 2 Sr at 2.50 Å
O ×2; neighbours 1 O at 1.35 Å, 2 Sr at 2.48 Å
O ×2; neighbours 1 O at 1.21 Å, 1 Sr at 3.02 Å
Volume 252.3 Å³ per formula unit, formation energy -650 kcal/mol